## Relaxed crystal structures (calculated, ±5 kJ/mol per atom)

### LiFeSi3O8
Space group P-1 (No. 2), 26 atoms in the conventional cell
Cell: a = 6.656 Å, b = 7.061 Å, c = 7.104 Å, α = 96.26 °, β = 104.32 °, γ = 105.63 °
Li ×2; neighbours 4 O at 1.96–2.16 Å
Fe ×2; neighbours 5 O at 1.81–2.08 Å
Si ×2; neighbours 4 O at 1.59–1.69 Å
Si ×2; neighbours 3 O at 1.61–1.68 Å, 1 Si at 2.35 Å
Si ×2; neighbours 4 O at 1.64–1.82 Å, 1 Si at 2.35 Å
O ×2; neighbours 1 O at 1.46 Å, 1 Si at 1.69 Å
O ×2; neighbours 1 O at 1.46 Å, 1 Si at 1.76 Å, 1 Fe at 2.08 Å
O ×2; neighbours 2 Si at 1.60–1.64 Å
O ×2; neighbours 1 Si at 1.61 Å, 1 Fe at 1.81 Å
O ×2; neighbours 2 Si at 1.64–1.77 Å, 1 Li at 1.98 Å
O ×2; neighbours 1 Si at 1.82 Å, 2 Fe at 1.99 Å, 1 Li at 2.16 Å
O ×2; neighbours 2 Si at 1.64–1.68 Å, 1 Li at 2.07 Å
O ×2; neighbours 1 Si at 1.59 Å, 1 Fe at 1.91 Å, 1 Li at 1.96 Å
Volume 153.0 Å³ per formula unit, formation energy −2771 kJ/mol

### La2Mn2Se2O3
Space group I4/mmm (No. 139), 18 atoms in the conventional cell
Cell: a = 4.124 Å, c = 18.757 Å
La ×4; neighbours 4 O at 2.38 Å, 5 Se at 3.33–4.00 Å
Mn ×4; neighbours 2 O at 2.06 Å, 4 Se at 2.79 Å
Se ×4; neighbours 4 Mn at 2.79 Å, 5 La at 3.33–4.00 Å
O ×2; neighbours 4 Mn at 2.06 Å
O ×4; neighbours 4 La at 2.38 Å
Volume 159.5 Å³ per formula unit, formation energy −2231 kJ/mol
Same arrangement of atoms: Ce2Fe2Se2O3, Pr2Mn2Se2O3, Nd2Fe2Se2O3, La2Fe2Se2O3

### LiV3O4
Space group I4/mmm (No. 139), 16 atoms in the conventional cell
Cell: a = 4.173 Å, c = 8.328 Å
Li ×2; neighbours 6 O at 2.09 Å
V ×2; neighbours 6 O at 2.08 Å
V ×4; neighbours 6 O at 2.08 Å
O ×4; neighbours 4 V at 2.08 Å, 2 Li at 2.09 Å
O ×4; neighbours 5 V at 2.08 Å, 1 Li at 2.09 Å
Volume 72.5 Å³ per formula unit, formation energy −1787 kJ/mol
Same arrangement of atoms: In4SbTe3, Na4B3Cl, LiCo3O4, Y4SiS3

### Au7P10I
Space group P-31m (No. 162), 18 atoms in the conventional cell
Cell: a = 6.168 Å, c = 11.090 Å
P ×6; neighbours 2 P at 2.20 Å, 2 Au at 2.33 Å
P ×4; neighbours 3 P at 2.20 Å, 1 Au at 2.31 Å
Au ×2; neighbours 3 P at 2.33 Å, 1 I at 3.05 Å
Au ×3; neighbours 2 P at 2.33 Å, 4 Au at 3.08 Å
Au ×2; neighbours 2 P at 2.31 Å
I ×1; neighbours 2 Au at 3.05 Å
Volume 365.4 Å³ per formula unit, formation energy −139 kJ/mol

### CaMg6Sb
Space group Amm2 (No. 38), 16 atoms in the conventional cell
Cell: a = 5.130 Å, b = 6.579 Å, c = 11.622 Å
Ca ×2; neighbours 2 Sb at 3.20 Å, 10 Mg at 3.30–3.37 Å
Mg ×4; neighbours 8 Mg at 3.09–3.47 Å, 2 Sb at 3.23 Å, 2 Ca at 3.32–3.37 Å
Mg ×2; neighbours 10 Mg at 3.17–3.47 Å, 2 Ca at 3.30 Å
Mg ×4; neighbours 1 Sb at 3.06 Å, 8 Mg at 3.09–3.41 Å, 2 Ca at 3.33 Å
Mg ×2; neighbours 10 Mg at 3.17–3.41 Å, 2 Sb at 3.31 Å
Sb ×2; neighbours 8 Mg at 3.06–3.31 Å, 2 Ca at 3.20 Å
Volume 196.1 Å³ per formula unit, formation energy −93 kJ/mol

### ZnTiSi4O10
Space group P-4c2 (No. 116), 64 atoms in the conventional cell
Cell: a = 7.200 Å, c = 14.658 Å
Ti ×4; neighbours 4 O at 2.10–2.13 Å
Zn ×2; neighbours 4 O at 2.03 Å
Zn ×2; neighbours 4 O at 2.03 Å
Si ×8; neighbours 4 O at 1.61 Å
Si ×8; neighbours 4 O at 1.61–1.62 Å
O ×8; neighbours 1 Si at 1.61 Å, 1 Zn at 2.03 Å, 1 Ti at 2.10 Å
O ×8; neighbours 1 Si at 1.61 Å, 1 Zn at 2.03 Å, 1 Ti at 2.13 Å
O ×8; neighbours 2 Si at 1.62 Å
O ×8; neighbours 2 Si at 1.61 Å
O ×4; neighbours 2 Si at 1.61 Å
O ×4; neighbours 2 Si at 1.61 Å
Volume 190.0 Å³ per formula unit, formation energy −4401 kJ/mol

---

## Relaxed crystal structures (±1.2 kcal/mol per atom)

### Na2In2Mo5O16
Space group P3m1 (No. 156), 25 atoms in the conventional cell
Cell: a = 5.773 Å, c = 11.143 Å
Na ×1 at 0.6667 0.3333 0.0003; neighbours 6 O at 2.42–2.50 Å
Na ×1 at 0.3333 0.6667 0.7677; neighbours 10 O at 2.22–2.97 Å
In ×1 at 0.6667 0.3333 0.2869; neighbours 6 O at 2.12–2.13 Å
In ×1 at 0.6667 0.3333 0.7022; neighbours 6 O at 2.08–2.15 Å
Mo ×1 at 0.0000 0.0000 0.8765; neighbours 4 O at 1.70–1.79 Å
Mo ×3 at 0.6329 0.8165 0.4892; neighbours 6 O at 2.00–2.10 Å, 2 Mo at 2.59 Å
Mo ×1 at 0.3333 0.6667 0.1233; neighbours 5 O at 1.74–2.67 Å
O ×3 at 0.5053 0.4947 0.1616; neighbours 1 Mo at 1.77 Å, 1 In at 2.13 Å, 1 Na at 2.42 Å
O ×1 at 0.0000 0.0000 0.5799; neighbours 3 Mo at 2.10 Å
O ×1 at 0.0000 0.0000 0.0288; neighbours 1 Mo at 1.70 Å
O ×1 at 0.3333 0.6667 0.9671; neighbours 1 Mo at 1.74 Å, 1 Na at 2.22 Å
O ×3 at 0.8292 0.6583 0.8292; neighbours 1 Mo at 1.79 Å, 1 In at 2.15 Å, 3 Na at 2.50–2.97 Å
O ×3 at 0.8355 0.6709 0.4017; neighbours 2 Mo at 2.00 Å, 1 In at 2.12 Å
O ×3 at 0.4896 0.5104 0.6039; neighbours 2 Mo at 2.00 Å, 1 In at 2.08 Å, 1 Na at 2.40 Å
O ×1 at 0.3333 0.6667 0.3626; neighbours 4 Mo at 2.06–2.67 Å
Volume 321.7 Å³ per formula unit, formation energy -1182 kcal/mol

### Ti5CoSb2
Space group I4/mcm (No. 140), 32 atoms in the conventional cell
Cell: a = 10.366 Å, c = 5.104 Å
Ti ×4 at 0.0000 0.5000 0.2500; neighbours 10 Ti at 2.55–3.40 Å, 4 Sb at 2.72 Å
Ti ×16 at 0.0715 0.2050 0.0000; neighbours 2 Co at 2.59 Å, 4 Sb at 2.78–3.05 Å, 9 Ti at 2.95–3.40 Å
Co ×4 at 0.0000 0.0000 0.2500; neighbours 2 Co at 2.55 Å, 8 Ti at 2.59 Å
Sb ×8 at 0.1638 0.6638 0.0000; neighbours 10 Ti at 2.72–3.05 Å
Volume 137.1 Å³ per formula unit, formation energy -95 kcal/mol
Same arrangement of atoms: Nb5GaSn2, Ta5Ga2Sn, Hf5MnSb2, Zr5CrSb2

### Cs
Space group I4/mmm (No. 139), 2 atoms in the conventional cell
Cell: a = 5.389 Å, c = 7.665 Å
Cs ×2 at 0.5000 0.5000 0.5000; neighbours 12 Cs at 5.39–5.40 Å
Volume 111.3 Å³ per formula unit, formation energy 0 kcal/mol
Same arrangement of atoms: Ga, Sr, Na, In

### Li2NiMn2O6
Space group P-1 (No. 2), 33 atoms in the conventional cell
Cell: a = 6.454 Å, b = 6.512 Å, c = 8.169 Å, α = 69.95 °, β = 71.06 °, γ = 83.16 °
Li ×2 at 0.6784 0.9970 0.8347; neighbours 6 O at 2.06–2.20 Å
Li ×2 at 0.6779 0.3369 0.4943; neighbours 6 O at 2.07–2.20 Å
Li ×2 at 0.9995 0.3350 0.1652; neighbours 6 O at 2.04–2.13 Å
Mn ×2 at 0.6724 0.9972 0.3312; neighbours 6 O at 1.83–1.96 Å
Mn ×2 at 0.6688 0.3349 0.9988; neighbours 6 O at 1.80–1.98 Å
Mn ×2 at 0.6747 0.6654 0.6647; neighbours 6 O at 1.82–2.00 Å
Ni ×1 at 0.0000 0.0000 0.0000; neighbours 6 O at 1.97–2.10 Å
Ni ×2 at 0.0039 0.3303 0.6680; neighbours 6 O at 2.00–2.06 Å
O ×2 at 0.0358 0.6690 0.0734; neighbours 1 Mn at 1.80 Å, 2 Ni at 2.04 Å, 2 Li at 2.04 Å
O ×2 at 0.0277 0.0028 0.7522; neighbours 1 Mn at 1.83 Å, 2 Ni at 1.97–2.01 Å, 2 Li at 2.08–2.13 Å
O ×2 at 0.3485 0.6912 0.7525; neighbours 3 Mn at 1.91–2.00 Å, 2 Li at 2.13 Å
O ×2 at 0.3426 0.9721 0.9069; neighbours 2 Mn at 1.88–1.92 Å, 2 Li at 2.06–2.15 Å, 1 Ni at 2.10 Å
O ×2 at 0.0265 0.3438 0.4095; neighbours 1 Mn at 1.82 Å, 2 Ni at 2.00–2.04 Å, 2 Li at 2.08–2.13 Å
O ×2 at 0.3521 0.0166 0.4218; neighbours 3 Mn at 1.94–1.96 Å, 2 Li at 2.18–2.20 Å
O ×2 at 0.3454 0.3493 0.0934; neighbours 3 Mn at 1.91–1.98 Å, 2 Li at 2.12–2.14 Å
O ×2 at 0.6596 0.6851 0.4340; neighbours 2 Mn at 1.88–1.92 Å, 1 Ni at 2.06 Å, 2 Li at 2.07–2.15 Å
O ×2 at 0.6687 0.3541 0.7608; neighbours 2 Mn at 1.90 Å, 1 Ni at 2.05 Å, 2 Li at 2.19 Å
Volume 101.7 Å³ per formula unit, formation energy -483 kcal/mol

### Mg6AlNbO8
Space group Amm2 (No. 38), 32 atoms in the conventional cell
Cell: a = 8.392 Å, b = 6.085 Å, c = 6.094 Å
Mg ×2 at 0.0000 0.5000 0.9931; neighbours 6 O at 2.08–2.18 Å
Mg ×2 at 0.5000 0.5000 0.0008; neighbours 6 O at 2.12–2.15 Å
Mg ×8 at 0.7473 0.7482 0.7493; neighbours 6 O at 2.07–2.23 Å
Nb ×2 at 0.5000 0.5000 0.4980; neighbours 6 O at 2.15–2.43 Å
Al ×2 at 0.0000 0.5000 0.4635; neighbours 4 O at 1.79–1.87 Å
O ×4 at 0.7889 0.5000 0.5099; neighbours 1 Al at 1.79 Å, 4 Mg at 2.13–2.23 Å, 1 Nb at 2.43 Å
O ×4 at 0.7525 0.5000 0.0005; neighbours 6 Mg at 2.08–2.16 Å
O ×4 at 0.0000 0.2658 0.2646; neighbours 1 Al at 1.87 Å, 4 Mg at 2.13–2.18 Å
O ×4 at 0.5000 0.7478 0.7485; neighbours 4 Mg at 2.07–2.15 Å, 2 Nb at 2.15 Å
Volume 155.6 Å³ per formula unit, formation energy -964 kcal/mol

### SrSeO3
Space group P2_1/m (No. 11), 10 atoms in the conventional cell
Cell: a = 4.438 Å, b = 5.438 Å, c = 6.494 Å, β = 107.06 °
Sr ×2 at 0.8425 0.2500 0.2004; neighbours 9 O at 2.60–2.99 Å
Se ×2 at 0.5680 0.2500 0.6572; neighbours 3 O at 1.69 Å
O ×4 at 0.3213 0.9899 0.1716; neighbours 1 Se at 1.69 Å, 3 Sr at 2.60–2.67 Å
O ×2 at 0.8270 0.7500 0.3895; neighbours 1 Se at 1.69 Å, 3 Sr at 2.64–2.99 Å
Volume 74.9 Å³ per formula unit, formation energy -251 kcal/mol